# Relaxed crystal structures (calculated, from a machine-learned potential, ±0.7 kcal/mol per atom)

### Mg4Co5Te3O18
Space group C2/c (No. 15), 120 atoms in the conventional cell
Cell: a = 14.740 Å, b = 8.786 Å, c = 10.298 Å, β = 94.46 °
Mg ×8; neighbours 4 O at 1.92–1.96 Å
Mg ×8; neighbours 5 O at 1.92–2.16 Å
Co ×8; neighbours 6 O at 1.95–2.54 Å
Co ×8; neighbours 6 O at 1.97–2.41 Å
Co ×4; neighbours 6 O at 2.04–2.16 Å
Te ×8; neighbours 6 O at 1.90–1.95 Å
Te ×4; neighbours 6 O at 1.90–1.94 Å
O ×8; neighbours 1 Te at 1.91 Å, 2 Mg at 1.96 Å, 1 Co at 2.54 Å
O ×8; neighbours 1 Te at 1.94 Å, 2 Co at 2.08–2.11 Å, 1 Mg at 2.16 Å
O ×8; neighbours 1 Te at 1.91 Å, 2 Co at 1.97–2.04 Å
O ×8; neighbours 1 Te at 1.90 Å, 2 Co at 2.02–2.10 Å
O ×8; neighbours 1 Te at 1.91 Å, 2 Mg at 2.01 Å, 1 Co at 2.41 Å
O ×8; neighbours 1 Te at 1.92 Å, 2 Mg at 1.95–2.09 Å, 1 Co at 2.16 Å
O ×8; neighbours 1 Mg at 1.92 Å, 1 Te at 1.95 Å, 2 Co at 2.00–2.28 Å
O ×8; neighbours 1 Te at 1.90 Å, 1 Mg at 1.92 Å, 1 Co at 1.95 Å
O ×8; neighbours 1 Te at 1.92 Å, 3 Co at 2.02–2.38 Å
Volume 332.4 Å³ per formula unit, formation energy -1238 kcal/mol

---

### MgCo4Ti2O8
Space group C2/m (No. 12), 30 atoms in the conventional cell
Cell: a = 10.093 Å, b = 5.863 Å, c = 6.231 Å, β = 122.90 °
Mg ×2; neighbours 6 O at 2.09–2.22 Å
Ti ×2; neighbours 6 O at 2.03–2.19 Å
Ti ×2; neighbours 6 O at 1.93–2.06 Å
Co ×4; neighbours 4 O at 1.84–2.05 Å
Co ×4; neighbours 6 O at 1.95–2.18 Å
O ×8; neighbours 2 Co at 2.05–2.18 Å, 2 Ti at 2.06–2.19 Å, 1 Mg at 2.09 Å
O ×4; neighbours 3 Co at 2.03–2.15 Å, 1 Ti at 2.03 Å, 1 Mg at 2.22 Å
O ×4; neighbours 3 Co at 1.84–1.95 Å, 1 Ti at 1.93 Å
Volume 154.8 Å³ per formula unit, formation energy -684 kcal/mol

---

MgCo2Ti2O6
Space group R3 (No. 146), 33 atoms in the conventional cell
Cell: a = 5.152 Å, c = 14.559 Å
Mg ×3 at 0.3333 0.6667 0.8682
Ti ×3 at 0.3333 0.6667 0.6763
Ti ×3 at 0.0000 0.0000 0.8369
Co ×3 at 0.6667 0.3333 0.8192
Co ×3 at 0.0000 0.0000 0.6679
O ×9 at 0.0350 0.3446 0.7624
O ×9 at 0.3198 0.3025 0.9203
Volume 111.6 Å³ per formula unit, formation energy -605 kcal/mol
Same arrangement of atoms: MgCr2Fe2O6

---

MgCo3TiO8
Space group R-3m (No. 166), 39 atoms in the conventional cell
Cell: a = 5.622 Å, c = 14.472 Å
Mg ×3 at 0.6667 0.3333 0.8333
Ti ×3 at 0.0000 0.0000 0.0000
Co ×9 at 0.8333 0.1667 0.6667
O ×18 at 0.9903 0.4952 0.7383
O ×6 at 0.0000 0.0000 0.7296
Volume 132.1 Å³ per formula unit, formation energy -579 kcal/mol
Same arrangement of atoms: MgCo3MnO8, LiCo3NiO8, MgCo3FeO8, LiCo3FeO8